# Relaxed crystal structures (calculated, ±0.03 eV/atom)

Y2TeO6
Space group C2/c (No. 15), 72 atoms in the conventional cell
Cell: a = 16.074 Å, b = 11.029 Å, c = 5.350 Å, β = 107.12 °
Y ×8; neighbours 8 O at 2.17–2.67 Å
Y ×4; neighbours 8 O at 2.19–2.79 Å
Y ×4; neighbours 8 O at 2.31–2.40 Å
Te ×8; neighbours 5 O at 1.84–1.97 Å
O ×8; neighbours 1 Te at 1.84 Å, 2 Y at 2.31–2.34 Å
O ×8; neighbours 1 Te at 1.87 Å, 2 Y at 2.32–2.45 Å
O ×8; neighbours 1 Te at 1.87 Å, 2 Y at 2.35–2.49 Å
O ×8; neighbours 1 Te at 1.86 Å, 3 Y at 2.35–2.79 Å
O ×8; neighbours 4 Y at 2.17–2.33 Å
O ×8; neighbours 1 Te at 1.97 Å, 3 Y at 2.33–2.40 Å
Volume 113.3 Å³ per formula unit, formation energy -2.829 eV/atom

---

Y2TeO6
Space group P321 (No. 150), 27 atoms in the conventional cell
Cell: a = 9.016 Å, c = 5.164 Å
Y ×3; neighbours 6 O at 2.23–2.35 Å
Y ×3; neighbours 8 O at 2.20–3.16 Å
Te ×2; neighbours 6 O at 1.92 Å
Te ×1; neighbours 6 O at 1.91 Å
O ×6; neighbours 1 Te at 1.91 Å, 3 Y at 2.20–3.16 Å
O ×6; neighbours 1 Te at 1.92 Å, 2 Y at 2.25–2.31 Å
O ×6; neighbours 1 Te at 1.92 Å, 2 Y at 2.23–2.32 Å
Volume 121.2 Å³ per formula unit, formation energy -2.883 eV/atom
Same arrangement of atoms: Ho2TeO6, Er2TeO6

---

Yb2TeO2
Space group P-3m1 (No. 164), 5 atoms in the conventional cell
Cell: a = 3.809 Å, c = 7.111 Å
Yb ×2; neighbours 4 O at 2.23–2.26 Å, 3 Te at 3.09 Å
Te ×1; neighbours 6 Yb at 3.09 Å
O ×2; neighbours 4 Yb at 2.23–2.26 Å
Volume 89.3 Å³ per formula unit, formation energy -2.921 eV/atom
Same arrangement of atoms: Y2SeO2, Er2SeO2, Y2ClO2, V2N2S

* * *

# Relaxed crystal structures (±4 kJ/mol per atom)

### ThO2
Space group Fm-3m (No. 225), 12 atoms in the conventional cell
Cell: a = 5.568 Å
Th ×4 at 0.0000 0.0000 0.5000
O ×8 at 0.2500 0.7500 0.2500
Volume 43.2 Å³ per formula unit, formation energy -1234 kJ/mol
Same arrangement of atoms: Na2Se, PrH2, RuO2, TaH2

### ThO
Space group Fm-3m (No. 225), 8 atoms in the conventional cell
Cell: a = 5.051 Å
Th ×4 at 0.0000 0.5000 0.5000
O ×4 at 0.5000 0.0000 0.0000
Volume 32.2 Å³ per formula unit, formation energy -537 kJ/mol
Same arrangement of atoms: InSb, CsF, LaS, USe

### ThV2O7
Space group P2_1/c (No. 14), 80 atoms in the conventional cell
Cell: a = 6.971 Å, b = 7.176 Å, c = 23.499 Å, β = 104.38 °
Th ×4 at 0.0398 0.7632 0.8940
Th ×4 at 0.2888 0.2462 0.3909
V ×4 at 0.5246 0.7430 0.9396
V ×4 at 0.8637 0.2401 0.4315
V ×4 at 0.7999 0.4760 0.7508
V ×4 at 0.3102 0.5170 0.7405
O ×4 at 0.3439 0.5859 0.9020
O ×4 at 0.0148 0.4208 0.4180
O ×4 at 0.7305 0.7423 0.9150
O ×4 at 0.6247 0.2511 0.3916
O ×4 at 0.5913 0.8011 0.5125
O ×4 at 0.8723 0.2711 0.0033
O ×4 at 0.3798 0.9403 0.9259
O ×4 at 0.0014 0.0659 0.4084
O ×4 at 0.9604 0.5975 0.8004
O ×4 at 0.1592 0.5036 0.3174
O ×4 at 0.5658 0.5626 0.7522
O ×4 at 0.1883 0.7418 0.7292
O ×4 at 0.2715 0.3830 0.7945
O ×4 at 0.7667 0.5971 0.3206
Volume 142.3 Å³ per formula unit, formation energy -2810 kJ/mol